Polymorphs of BaCaTbBiO6 (computed, ±6 kJ/mol)

A) F-43m, 154.0 Å³ per formula unit, energy above the lowest 101.7 kJ/mol
   Ba: 12 O at 3.01 Å
   Ca: 12 O at 3.01 Å
   Tb: 6 O at 2.20 Å
   Bi: 6 O at 2.06 Å
   O: 1 Bi at 2.06 Å, 1 Tb at 2.20 Å, 2 Ca at 3.01 Å, 2 Ba at 3.01 Å

B) P222, 148.9 Å³ per formula unit, energy above the lowest 0.0 kJ/mol
   Ba: 12 O at 2.64–3.57 Å
   Ca: 4 to 8 O at 2.36–3.14 Å
   Tb: 6 O at 2.21–2.27 Å
   Bi: 6 O at 2.06–2.10 Å
   O: 1 Bi at 2.06–2.10 Å, 1 Tb at 2.21–2.27 Å, 1 to 2 Ca at 2.36–3.14 Å, 1 to 3 Ba at 2.64–3.57 Å

C) P-1, 148.9 Å³ per formula unit, energy above the lowest 1.8 kJ/mol
   Ba: 10 O at 2.66–3.24 Å
   Ca: 7 O at 2.38–3.15 Å
   Tb: 6 O at 2.21–2.29 Å
   Bi: 6 O at 2.06–2.11 Å
   O: 1 Bi at 2.06–2.11 Å, 1 Tb at 2.21–2.29 Å, 1 to 2 Ba at 2.66–3.24 Å, 0 to 2 Ca at 2.38–3.15 Å

* * *

Polymorphs of BaCeC2O6F (±7 kJ/mol)

A) P-3c1, 136.6 Å³ per formula unit, relative energy 0.0 kJ/mol; a = 7.175 Å, c = 18.391 Å
   Ba: 12 O at 2.76–3.61 Å, 0 to 1 F at 2.76 Å
   Ce: 3 F at 2.46–2.50 Å, 8 O at 2.48–3.29 Å
   C: 3 O at 1.27–1.30 Å
   O: 1 C at 1.27–1.30 Å, 1 to 3 Ba at 2.76–3.61 Å, 0 to 3 Ce at 2.48–3.29 Å
   F: 3 Ce at 2.46–2.50 Å, 0 to 1 Ba at 2.76 Å

B) R-3m, 138.7 Å³ per formula unit, relative energy 2.2 kJ/mol; a = 5.035 Å, c = 37.917 Å
   Ba: 6 to 12 O at 2.80–2.93 Å, 0 to 6 F at 2.98 Å
   Ce: 1 F at 2.32 Å, 9 O at 2.48–2.61 Å
   C: 3 O at 1.28 Å
   O: 1 C at 1.28 Å, 1 to 2 Ce at 2.48–2.61 Å, 1 to 2 Ba at 2.80–2.93 Å
   F: 1 Ce at 2.32 Å, 3 Ba at 2.98 Å

* * *

Polymorphs of BaCeEuHfO6 (±6 kJ/mol)

A) F-43m, 155.4 Å³ per formula unit, energy above the lowest 55.3 kJ/mol; a = 8.533 Å
   Ba: 12 O at 3.02 Å
   Ce: 6 O at 2.20 Å
   Eu: 12 O at 3.02 Å
   Hf: 6 O at 2.07 Å
   O: 1 Hf at 2.07 Å, 1 Ce at 2.20 Å, 2 Ba at 3.02 Å, 2 Eu at 3.02 Å

B) P4_2, 151.3 Å³ per formula unit, energy above the lowest 0.0 kJ/mol; a = 8.454 Å, c = 8.467 Å
   Ba: 12 O at 2.65–3.59 Å
   Ce: 6 O at 2.20–2.27 Å
   Eu: 8 O at 2.50–3.13 Å
   Hf: 6 O at 2.07–2.12 Å
   O: 1 Hf at 2.07–2.12 Å, 1 Ce at 2.20–2.27 Å, 1 to 2 Eu at 2.50–3.13 Å, 2 Ba at 2.65–3.59 Å

* * *

Polymorphs of BaCeEuNbO6 (±1.5 kcal/mol)

1) F-43m, 156.2 Å³ per formula unit, relative energy 15.6 kcal/mol
   Ba: 12 O at 3.03 Å
   Ce: 6 O at 2.30 Å
   Eu: 12 O at 3.03 Å
   Nb: 6 O at 1.98 Å
   O: 1 Nb at 1.98 Å, 1 Ce at 2.30 Å, 2 Eu at 3.03 Å, 2 Ba at 3.03 Å

2) P-1, 151.9 Å³ per formula unit, relative energy 0.0 kcal/mol
   Ba: 11 O at 2.65–3.58 Å
   Ce: 6 O at 2.33–2.36 Å
   Eu: 8 O at 2.52–3.17 Å
   Nb: 6 O at 1.99–2.01 Å
   O: 1 Nb at 1.99–2.01 Å, 1 Ce at 2.33–2.36 Å, 1 to 2 Eu at 2.52–3.17 Å, 1 to 2 Ba at 2.65–3.58 Å